## Relaxed crystal structures (calculated, from a machine-learned potential, ±1.2 kcal/mol per atom)

### Cs3BP2
Space group C2/c (No. 15), 24 atoms in the conventional cell
Cell: a = 9.727 Å, b = 9.519 Å, c = 9.743 Å, β = 109.89 °
Cs ×4 at 0.5000 0.1582 0.7500; neighbours 1 B at 3.53 Å, 6 P at 3.69–3.97 Å, 12 Cs at 3.74–5.86 Å
Cs ×8 at 0.2032 0.0508 0.9823; neighbours 2 B at 3.33–3.52 Å, 6 P at 3.53–4.13 Å, 11 Cs at 3.74–5.79 Å
B ×4 at 0.5000 0.7874 0.7500; neighbours 2 P at 1.77 Å, 5 Cs at 3.33–3.53 Å
P ×8 at 0.6198 0.7846 0.6477; neighbours 1 B at 1.77 Å, 9 Cs at 3.53–4.13 Å
Volume 212.1 Å³ per formula unit, formation energy -76 kcal/mol

### Cs3BS3
Space group P2_1/c (No. 14), 28 atoms in the conventional cell
Cell: a = 10.275 Å, b = 6.581 Å, c = 13.531 Å, β = 101.08 °
Cs ×4 at 0.2379 0.1591 0.0103; neighbours 7 S at 3.39–4.25 Å
Cs ×4 at 0.4582 0.7782 0.6427; neighbours 7 S at 3.41–3.89 Å
Cs ×4 at 0.1024 0.9529 0.7036; neighbours 7 S at 3.41–3.93 Å
B ×4 at 0.2652 0.6327 0.8747; neighbours 3 S at 1.83 Å
S ×4 at 0.2248 0.4472 0.7713; neighbours 1 B at 1.84 Å, 7 Cs at 3.43–3.89 Å
S ×4 at 0.4140 0.7904 0.8864; neighbours 1 B at 1.83 Å, 7 Cs at 3.41–3.80 Å
S ×4 at 0.1520 0.8339 0.4628; neighbours 1 B at 1.83 Å, 7 Cs at 3.39–4.25 Å
Volume 224.5 Å³ per formula unit, formation energy -206 kcal/mol

### Cs4B9S9
Space group P-1 (No. 2), 44 atoms in the conventional cell
Cell: a = 10.208 Å, b = 10.282 Å, c = 10.748 Å, α = 103.88 °, β = 91.64 °, γ = 109.32 °
Cs ×2 at 0.9898 0.3512 0.6208; neighbours 8 S at 3.47–3.78 Å
Cs ×2 at 0.6289 0.3862 0.8691; neighbours 8 S at 3.42–3.81 Å
Cs ×2 at 0.3803 0.2461 0.5294; neighbours 8 S at 3.40–3.81 Å
Cs ×2 at 0.6206 0.1827 0.2473; neighbours 9 S at 3.54–4.45 Å
B ×2 at 0.8568 0.8706 0.9148; neighbours 5 B at 1.76–1.78 Å, 1 S at 1.85 Å
B ×2 at 0.0252 0.8762 0.8744; neighbours 5 B at 1.77–1.80 Å, 1 S at 1.87 Å
B ×2 at 0.9688 0.8361 0.0199; neighbours 5 B at 1.76–1.78 Å, 1 S at 1.85 Å
B ×2 at 0.8644 0.9383 0.0842; neighbours 5 B at 1.77–1.80 Å, 1 S at 1.86 Å
B ×2 at 0.8576 0.0471 0.9781; neighbours 5 B at 1.77–1.80 Å, 1 S at 1.86 Å
B ×2 at 0.9587 0.0090 0.8521; neighbours 5 B at 1.76–1.77 Å, 1 S at 1.85 Å
B ×2 at 0.8178 0.6433 0.6947; neighbours 3 S at 1.77–1.86 Å
B ×2 at 0.7681 0.6722 0.1449; neighbours 3 S at 1.77–1.86 Å
B ×2 at 0.7413 0.0725 0.7460; neighbours 3 S at 1.76–1.86 Å
S ×2 at 0.7128 0.7221 0.8049; neighbours 2 B at 1.84 Å, 3 Cs at 3.51–3.90 Å
S ×2 at 0.0113 0.7264 0.7304; neighbours 2 B at 1.86 Å, 3 Cs at 3.54–3.68 Å
S ×2 at 0.9170 0.6602 0.0560; neighbours 2 B at 1.84 Å, 2 Cs at 3.48–3.61 Å
S ×2 at 0.7270 0.8391 0.1709; neighbours 2 B at 1.86 Å, 3 Cs at 3.55–3.94 Å
S ×2 at 0.7081 0.0898 0.9179; neighbours 2 B at 1.86 Å, 3 Cs at 3.55–3.66 Å
S ×2 at 0.8936 0.0240 0.6959; neighbours 2 B at 1.84 Å, 2 Cs at 3.48–3.56 Å
S ×2 at 0.7380 0.4938 0.5616; neighbours 1 B at 1.77 Å, 6 Cs at 3.47–3.89 Å
S ×2 at 0.6673 0.5277 0.2027; neighbours 1 B at 1.77 Å, 5 Cs at 3.40–3.61 Å
S ×2 at 0.6291 0.0961 0.6329; neighbours 1 B at 1.76 Å, 6 Cs at 3.42–4.45 Å
Volume 513.1 Å³ per formula unit, formation energy -465 kcal/mol


## Relaxed crystal structures (±3 kJ/mol per atom)

Cs3B3Se10
Space group P-1 (No. 2), 32 atoms in the conventional cell
Cell: a = 7.507 Å, b = 8.371 Å, c = 15.005 Å, α = 75.21 °, β = 84.64 °, γ = 79.34 °
Cs ×2 at 0.6638 0.6797 0.4844; neighbours 12 Se at 3.56–4.63 Å
Cs ×2 at 0.2491 0.3329 0.1430; neighbours 11 Se at 3.57–4.25 Å
Cs ×2 at 0.0439 0.8416 0.2159; neighbours 12 Se at 3.61–4.14 Å
B ×2 at 0.6124 0.8033 0.0931; neighbours 4 Se at 2.04–2.06 Å
B ×2 at 0.7335 0.4558 0.2358; neighbours 4 Se at 2.04–2.08 Å
B ×2 at 0.9074 0.1953 0.4088; neighbours 4 Se at 2.04–2.05 Å
Se ×2 at 0.7703 0.9674 0.0162; neighbours 1 B at 2.04 Å, 1 Se at 2.37 Å, 3 Cs at 3.61–3.91 Å
Se ×2 at 0.4078 0.7627 0.0257; neighbours 1 B at 2.04 Å, 1 Se at 2.37 Å, 3 Cs at 3.57–3.93 Å
Se ×2 at 0.5375 0.8428 0.2222; neighbours 1 B at 2.06 Å, 1 Se at 2.36 Å, 4 Cs at 3.72–4.20 Å
Se ×2 at 0.8017 0.5872 0.1062; neighbours 2 B at 2.05–2.06 Å, 3 Cs at 3.64–3.79 Å
Se ×2 at 0.4842 0.5657 0.2815; neighbours 1 B at 2.07 Å, 1 Se at 2.36 Å, 4 Cs at 3.72–3.91 Å
Se ×2 at 0.7162 0.2260 0.2183; neighbours 1 B at 2.04 Å, 1 Se at 2.34 Å, 3 Cs at 3.66–4.25 Å
Se ×2 at 0.9297 0.4312 0.3301; neighbours 2 B at 2.05–2.08 Å, 4 Cs at 3.65–4.14 Å
Se ×2 at 0.6923 0.1065 0.3773; neighbours 1 B at 2.04 Å, 1 Se at 2.34 Å, 3 Cs at 3.56–4.14 Å
Se ×2 at 0.8594 0.2158 0.5421; neighbours 1 B at 2.04 Å, 1 Se at 2.38 Å, 4 Cs at 3.66–3.90 Å
Se ×2 at 0.1566 0.0667 0.3796; neighbours 1 B at 2.05 Å, 1 Se at 2.38 Å, 4 Cs at 3.69–4.63 Å
Volume 447.4 Å³ per formula unit, formation energy -1075 kJ/mol

Cs4B9Se9
Space group P-1 (No. 2), 44 atoms in the conventional cell
Cell: a = 10.597 Å, b = 10.656 Å, c = 11.017 Å, α = 103.80 °, β = 91.28 °, γ = 109.37 °
Cs ×2 at 0.9941 0.3568 0.6264; neighbours 8 Se at 3.59–3.90 Å
Cs ×2 at 0.6306 0.3876 0.8661; neighbours 8 Se at 3.56–3.90 Å
Cs ×2 at 0.3747 0.2465 0.5264; neighbours 8 Se at 3.51–3.86 Å
Cs ×2 at 0.6179 0.1734 0.2561; neighbours 9 Se at 3.64–4.29 Å
B ×2 at 0.8620 0.8758 0.9166; neighbours 5 B at 1.76 Å, 1 Se at 1.99 Å
B ×2 at 0.0251 0.8814 0.8780; neighbours 5 B at 1.77–1.80 Å, 1 Se at 2.00 Å
B ×2 at 0.9691 0.8413 0.0191; neighbours 5 B at 1.76 Å, 1 Se at 1.98 Å
B ×2 at 0.8685 0.9405 0.0815; neighbours 5 B at 1.77–1.80 Å, 1 Se at 1.99 Å
B ×2 at 0.8639 0.0461 0.9785; neighbours 5 B at 1.77–1.79 Å, 1 Se at 2.00 Å
B ×2 at 0.9621 0.0097 0.8552; neighbours 5 B at 1.76–1.78 Å, 1 Se at 1.98 Å
B ×2 at 0.8185 0.6423 0.6927; neighbours 3 Se at 1.90–1.99 Å
B ×2 at 0.7646 0.6690 0.1440; neighbours 3 Se at 1.90–1.99 Å
B ×2 at 0.7459 0.0759 0.7423; neighbours 3 Se at 1.90–1.99 Å
Se ×2 at 0.7093 0.7241 0.8060; neighbours 2 B at 1.97–1.99 Å, 3 Cs at 3.63–4.06 Å
Se ×2 at 0.0176 0.7281 0.7286; neighbours 2 B at 1.99 Å, 3 Cs at 3.64–3.79 Å
Se ×2 at 0.9191 0.6570 0.0522; neighbours 2 B at 1.97 Å, 2 Cs at 3.59–3.69 Å
Se ×2 at 0.7227 0.8419 0.1720; neighbours 2 B at 1.99 Å, 3 Cs at 3.68–3.96 Å
Se ×2 at 0.7090 0.0929 0.9209; neighbours 2 B at 1.99 Å, 3 Cs at 3.68–3.81 Å
Se ×2 at 0.9021 0.0247 0.6894; neighbours 2 B at 1.97 Å, 2 Cs at 3.59–3.66 Å
Se ×2 at 0.7360 0.4855 0.5547; neighbours 1 B at 1.90 Å, 6 Cs at 3.59–3.91 Å
Se ×2 at 0.6583 0.5181 0.2037; neighbours 1 B at 1.90 Å, 5 Cs at 3.51–3.75 Å
Se ×2 at 0.6314 0.1009 0.6224; neighbours 1 B at 1.90 Å, 6 Cs at 3.56–4.29 Å
Volume 566.3 Å³ per formula unit, formation energy -1542 kJ/mol